Mixtures of solids and their lowest-energy products at 0 K (calculated, machine-learned potential)

Cr2S3 + 2 Sc -> 2 Cr + Sc2S3   -6.48 ± 0.2 eV
LuCl3 + PbCl2: no products of lower energy found
PbCl2 + 2 K -> Pb + 2 KCl   -5.34 ± 0.1 eV
LuBr3 + GaBr3: no products of lower energy found
Yb2S3 + Pu -> PuS + 2 YbS   -3.60 ± 0.5 eV
ThBr4 + Tc: no products of lower energy found
4 AuBr3 + 3 Hf -> 4 Au + 3 HfBr4   -20.40 ± 0.4 eV
2 UTe3 + 3 Pu -> 3 PuTe + U2Te3   -7.54 ± 0.4 eV
Rh2Se3 + 2 La -> 2 Rh + La2Se3   -8.99 ± 0.3 eV
2 PdBr2 + Th -> 2 Pd + ThBr4   -7.48 ± 0.14 eV

---

Cr2S3 + SiS2: no products of lower energy found
PaCl5 + 5 Rb ⟶ Pa + 5 RbCl   -237 ± 5 kcal/mol
AsI3 + SmI3: no products of lower energy found

---

Cr5S8 polymorphs (±2 kcal/mol)

a) C2/m, 218.8 Å³ per formula unit, relative energy 0.0 kcal/mol
   Cr: 6 S at 2.32–2.44 Å
   S: 3 to 4 Cr at 2.32–2.44 Å
b) P-1, 220.4 Å³ per formula unit, relative energy 3.6 kcal/mol
   Cr: 6 S at 2.32–2.47 Å
   S: 3 to 4 Cr at 2.32–2.47 Å